Crystal structure (computed, from a machine-learned potential, ±0.05 eV per atom)

Na2LiTa
Space group F-43m (No. 216), 16 atoms in the conventional cell
Cell: a = 7.287 Å
Na ×4 at 0.2500 0.2500 0.2500; neighbours 4 Ta at 3.16 Å, 4 Na at 3.16 Å, 6 Li at 3.64 Å
Na ×4 at 0.0000 0.0000 0.0000; neighbours 4 Li at 3.16 Å, 4 Na at 3.16 Å, 6 Ta at 3.64 Å
Li ×4 at 0.2500 0.2500 0.7500; neighbours 10 Na at 3.16–3.64 Å, 4 Ta at 3.16 Å
Ta ×4 at 0.5000 0.5000 0.5000; neighbours 10 Na at 3.16–3.64 Å, 4 Li at 3.16 Å
Volume 96.7 Å³ per formula unit, formation energy 4.93 eV per formula unit
Same arrangement of atoms: Ti2CoGe, Mn2NiSn, Nb2VRe, Ti2NiAl